## Lowest-energy products of mixtures of solids, 0 K (calculated)

Eu2O3 + Li2O: no products of lower energy found
HgTe + Ca = Hg + CaTe   −3.38 ± 0.12 eV


## EuMO3 (Pm-3m), M = Hf, Re, Os and Ir (±0.7 kcal/mol per atom)

compound  a (Å)  volume per formula unit (Å³)  formation energy from the elements (kcal/mol)
EuHfO3    4.104  69.1                          -423
EuReO3    3.951  61.7                          -257
EuOsO3    3.943  61.3                          -217
EuIrO3    3.943  61.3                          -197


## Lowest-energy products of mixtures of solids, 0 K

Eu2O3 + Ho2O3: no products of lower energy found

OsS2 + TiS2: no products of lower energy found

ZnF2 + CeF4: no products of lower energy found

Gd2Te3 + Cr: no products of lower energy found


3 EuO + 3 Hg → EuHg3 + Eu2O3
Formation energies (eV): EuO -6.18; Hg 0.00; EuHg3 -2.06; Eu2O3 -17.28.
ΔE = 1×(-2.06) + 1×(-17.28) − 3×(-6.18) − 3×(0.00) = -0.80 ± 0.18 eV

BI3 + DyI3: no products of lower energy found


## EuO2 polymorphs (±0.5 kcal/mol)

a) I4/mmm, 40.4 Å³ per formula unit, energy above the lowest 0.0 kcal/mol
   Eu: 8 O at 2.38 Å
   O: 4 Eu at 2.38 Å

b) P4/nmm, 36.2 Å³ per formula unit, energy above the lowest 3.2 kcal/mol
   Eu: 9 O at 2.35–2.44 Å
   O: 4 Eu at 2.44 Å
   O: 5 Eu at 2.35–2.43 Å


## Bond lengths by coordination number

| bond | neighbours | average length, median (Å) | average length, middle 80% (Å) | crystals | example |
| --- | --- | --- | --- | --- | --- |
| Eu(III)–O | 6 | 2.34 | 2.30–2.41 | 19 | RbEuO2 |
| Eu(III)–O | 7 | 2.39 | 2.38–2.44 | 7 | Ba5Zn4Eu8O21 |
| Eu(III)–O | 8 | 2.41 | 2.39–2.43 | 14 | KEuP4O12 |
| Eu(III)–O | 12 | 2.79 | 2.63–2.90 | 5 | KEuHfZrO6 |


## Lowest-energy products of mixtures of solids, 0 K

3 EuO + 2 Sm -> 3 Eu + Sm2O3   -7 ± 4 kcal/mol
6 HCl + 2 Sc -> 3 H2 + 2 ScCl3   -283 ± 17 kcal/mol
3 SmF3 + Dy -> DyF3 + 3 SmF2   -39 ± 6 kcal/mol


Eu2O3 + Pm2O3: no products of lower energy found
ReCl4 + 2 Mn -> Re + 2 MnCl2   -155 ± 3 kcal/mol
LuI3 + GaI3: no products of lower energy found
NiTe + 2 Tl -> Ni + Tl2Te   -4 ± 4 kcal/mol
H2S + Sc2S3: no products of lower energy found
MnI2 + DyI3: no products of lower energy found